Relaxed crystal structure (calculated, from a machine-learned potential, ±0.03 eV per atom)

### Gd2P4O13
Space group C2/c (No. 15), 76 atoms in the conventional cell
Cell: a = 11.805 Å, b = 6.769 Å, c = 12.960 Å, β = 106.36 °
Gd ×8 at 0.6880 0.0031 0.5485; neighbours 8 O at 2.25–2.59 Å
P ×8 at 0.9912 0.1553 0.6354; neighbours 4 O at 1.48–1.59 Å
P ×8 at 0.7383 0.5113 0.6616; neighbours 4 O at 1.49–1.59 Å
O ×8 at 0.9980 0.3259 0.5616; neighbours 1 P at 1.52 Å, 2 Gd at 2.54–2.59 Å
O ×8 at 0.8902 0.0187 0.6014; neighbours 1 P at 1.48 Å, 1 Gd at 2.29 Å
O ×8 at 0.8976 0.0189 0.8427; neighbours 2 P at 1.56–1.59 Å
O ×8 at 0.7634 0.6842 0.5969; neighbours 1 P at 1.52 Å, 2 Gd at 2.35–2.47 Å
O ×8 at 0.7513 0.3292 0.5975; neighbours 1 P at 1.52 Å, 2 Gd at 2.36–2.48 Å
O ×8 at 0.8071 0.5074 0.7771; neighbours 1 P at 1.49 Å, 1 Gd at 2.25 Å
O ×4 at 0.5000 0.7501 0.7500; neighbours 2 P at 1.59 Å
Volume 248.4 Å³ per formula unit, formation energy -56.83 eV per formula unit

---

Relaxed crystal structures (±1.5 kcal/mol per atom)

Rb8PO3
Space group P1 (No. 1), 12 atoms in the conventional cell
Cell: a = 7.019 Å, b = 7.114 Å, c = 7.121 Å, α = 88.75 °, β = 87.90 °, γ = 86.03 °
Rb ×1 at 0.8362 0.5681 0.8819; neighbours 2 O at 2.77 Å, 1 P at 3.25 Å
Rb ×1 at 0.4266 0.8463 0.1357; neighbours 2 O at 2.77–2.92 Å, 2 P at 3.51–4.04 Å
Rb ×1 at 0.2117 0.2511 0.7033; neighbours 3 O at 2.76–3.12 Å, 1 P at 3.32 Å
Rb ×1 at 0.6809 0.2997 0.2665; neighbours 3 O at 2.85–2.96 Å, 1 P at 3.48 Å
Rb ×1 at 0.6711 0.2029 0.7274; neighbours 3 O at 2.74–3.01 Å, 1 P at 3.16 Å
Rb ×1 at 0.2022 0.3215 0.2334; neighbours 3 O at 2.87–3.17 Å, 1 P at 3.54 Å
Rb ×1 at 0.3115 0.7278 0.6738; neighbours 3 O at 2.83–3.62 Å, 1 P at 3.68 Å
Rb ×1 at 0.8420 0.8291 0.4417; neighbours 2 O at 2.70–2.93 Å, 1 P at 3.45 Å
P ×1 at 0.9630 0.9815 0.9931; neighbours 9 Rb at 3.16–4.04 Å
O ×1 at 0.9292 0.4608 0.5166; neighbours 7 Rb at 2.70–3.62 Å
O ×1 at 0.4649 0.0315 0.4697; neighbours 7 Rb at 2.74–3.17 Å
O ×1 at 0.4607 0.4799 0.9572; neighbours 7 Rb at 2.78–3.12 Å
Volume 354.5 Å³ per formula unit, formation energy -222 kcal/mol

---

PuPt
Space group Cmcm (No. 63), 8 atoms in the conventional cell
Cell: a = 3.879 Å, b = 10.739 Å, c = 4.289 Å
Pu ×4 at 0.5000 0.6398 0.7500; neighbours 7 Pt at 2.93–3.12 Å, 10 Pu at 3.69–4.29 Å
Pt ×4 at 0.5000 0.9123 0.7500; neighbours 2 Pt at 2.85 Å, 7 Pu at 2.93–3.12 Å
Volume 44.7 Å³ per formula unit, formation energy -42 kcal/mol

---

Na5Ca3TiP3S3O24
Space group P1 (No. 1), 117 atoms in the conventional cell
Cell: a = 8.876 Å, b = 8.913 Å, c = 22.404 Å, α = 89.35 °, β = 89.89 °, γ = 60.66 °
Na: neighbours 6 to 9 O at 2.19–3.05 Å
Ca: neighbours 6 to 7 O at 2.19–3.09 Å
Ti: neighbours 6 O at 1.81–2.17 Å
P: neighbours 4 O at 1.49–1.62 Å
S: neighbours 4 O at 1.45–1.49 Å
O: neighbours 0 to 1 S at 1.45–1.49 Å, 0 to 2 Ca at 2.19–3.09 Å, 0 to 3 Na at 2.19–3.05 Å, 0 to 1 P at 1.49–1.62 Å, 0 to 1 Ti at 1.81–2.17 Å
Volume 515.0 Å³ per formula unit, formation energy -2293 kcal/mol

---

SrCaI4
Space group C2/m (No. 12), 48 atoms in the conventional cell
Cell: a = 15.130 Å, b = 13.664 Å, c = 12.858 Å, β = 115.25 °
Sr ×4 at 0.8038 0.5000 0.1516; neighbours 6 I at 3.10–3.38 Å
Sr ×4 at 0.0000 0.6959 0.5000; neighbours 6 I at 3.11–3.39 Å
Ca ×4 at 0.8192 0.5000 0.6590; neighbours 6 I at 2.97–3.24 Å
Ca ×4 at 0.0000 0.6817 0.0000; neighbours 6 I at 2.96–3.23 Å
I ×8 at 0.1692 0.1828 0.0828; neighbours 1 Ca at 2.96 Å, 1 Sr at 3.10 Å
I ×8 at 0.3165 0.6697 0.4071; neighbours 1 Ca at 2.97 Å, 1 Sr at 3.11 Å
I ×4 at 0.8477 0.5000 0.4276; neighbours 1 Ca at 3.18 Å, 3 Sr at 3.32–3.39 Å
I ×4 at 0.8492 0.5000 0.9204; neighbours 3 Ca at 3.19–3.23 Å, 1 Sr at 3.32 Å
I ×8 at 0.9990 0.3481 0.2457; neighbours 2 Ca at 3.19–3.24 Å, 2 Sr at 3.32–3.38 Å
Volume 300.5 Å³ per formula unit, formation energy -247 kcal/mol

---

Ho2Ni17
Space group P6_3/mmc (No. 194), 38 atoms in the conventional cell
Cell: a = 8.229 Å, c = 7.980 Å
Ho ×2 at 0.0000 0.0000 0.7500; neighbours 18 Ni at 2.89–3.21 Å, 5 Ho at 3.99–4.75 Å
Ho ×2 at 0.6667 0.3333 0.2500; neighbours 20 Ni at 2.81–3.10 Å, 3 Ho at 4.75 Å
Ni ×4 at 0.6667 0.3333 0.8978; neighbours 13 Ni at 2.36–2.69 Å, 1 Ho at 2.81 Å
Ni ×6 at 0.5000 0.0000 0.0000; neighbours 10 Ni at 2.37–2.51 Å, 2 Ho at 3.10 Å
Ni ×12 at 0.3707 0.0428 0.7500; neighbours 10 Ni at 2.35–2.69 Å, 2 Ho at 2.89–2.95 Å
Ni ×12 at 0.8344 0.6688 0.0217; neighbours 9 Ni at 2.39–2.59 Å, 3 Ho at 2.98–3.21 Å
Volume 234.0 Å³ per formula unit, formation energy -82 kcal/mol
Same arrangement of atoms: Tm2Ni17, Be17Hf2, Tb2Ni17, Th2Ni17

---

CeSe2
Space group I4_1 (No. 80), 48 atoms in the conventional cell
Cell: a = 13.204 Å, c = 8.561 Å
Ce ×8 at 0.7513 0.4978 0.0022; neighbours 6 Se at 2.81–2.85 Å
Ce ×8 at 0.7472 0.5021 0.5025; neighbours 6 Se at 2.81–2.85 Å
Se ×8 at 0.5982 0.8477 0.0059; neighbours 3 Ce at 2.81–2.85 Å
Se ×8 at 0.4034 0.1510 0.4988; neighbours 3 Ce at 2.81–2.85 Å
Se ×8 at 0.4033 0.6527 0.5059; neighbours 3 Ce at 2.81–2.85 Å
Se ×8 at 0.8460 0.4016 0.7488; neighbours 3 Ce at 2.81–2.85 Å
Volume 93.3 Å³ per formula unit, formation energy -108 kcal/mol

---

Na8In3TaSi4P2O24
Space group P1 (No. 1), 126 atoms in the conventional cell
Cell: a = 9.059 Å, b = 9.063 Å, c = 21.832 Å, α = 89.98 °, β = 89.64 °, γ = 60.06 °
Na: neighbours 6 to 8 O at 2.27–3.03 Å
Ta: neighbours 6 O at 1.89–2.13 Å
In: neighbours 6 O at 2.02–2.29 Å
Si: neighbours 4 O at 1.58–1.67 Å
P: neighbours 4 O at 1.52–1.57 Å
O: neighbours 0 to 1 P at 1.52–1.57 Å, 0 to 1 In at 2.02–2.29 Å, 0 to 3 Na at 2.27–3.03 Å, 0 to 1 Si at 1.58–1.67 Å, 0 to 1 Ta at 1.89–2.13 Å
Volume 517.7 Å³ per formula unit, formation energy -2524 kcal/mol

---

Na2In4Ta4Si5S7O48
Space group P1 (No. 1), 210 atoms in the conventional cell
Cell: a = 8.658 Å, b = 14.961 Å, c = 22.555 Å, α = 89.94 °, β = 89.87 °, γ = 89.96 °
Na: neighbours 6 to 7 O at 2.29–2.93 Å
Ta: neighbours 6 O at 1.81–2.24 Å
In: neighbours 6 O at 1.97–2.34 Å
Si: neighbours 4 O at 1.56–1.72 Å
S: neighbours 4 O at 1.43–1.52 Å
O: neighbours 0 to 1 Si at 1.56–1.72 Å, 0 to 1 In at 1.97–2.34 Å, 0 to 1 Na at 2.29–2.93 Å, 0 to 1 Ta at 1.81–2.24 Å, 0 to 1 S at 1.43–1.52 Å
Volume 973.9 Å³ per formula unit, formation energy -3611 kcal/mol